## Crystal structures (computed, ±0.7 kcal/mol per atom)

MgCu10P6O26
Space group P-1 (No. 2), 43 atoms in the conventional cell
Cell: a = 6.207 Å, b = 7.992 Å, c = 9.842 Å, α = 92.78 °, β = 94.81 °, γ = 91.87 °
Mg ×1 at 0.5000 0.5000 0.0000
Cu ×2 at 0.4923 0.1217 0.7716
Cu ×2 at 0.7413 0.2238 0.4675
Cu ×2 at 0.0125 0.8859 0.2398
Cu ×2 at 0.2414 0.8504 0.9286
Cu ×2 at 0.7664 0.4201 0.8113
P ×2 at 0.2400 0.1355 0.5031
P ×2 at 0.7497 0.5028 0.2359
P ×2 at 0.2624 0.1720 0.1022
O ×2 at 0.2416 0.9681 0.4155
O ×2 at 0.7684 0.9260 0.3440
O ×2 at 0.9547 0.6180 0.2444
O ×2 at 0.5262 0.8852 0.8223
O ×2 at 0.7468 0.3871 0.1036
O ×2 at 0.0605 0.1247 0.1723
O ×2 at 0.9534 0.7636 0.5351
O ×2 at 0.2489 0.0922 0.9547
O ×2 at 0.7225 0.6368 0.9077
O ×2 at 0.4457 0.3802 0.8056
O ×2 at 0.2860 0.5845 0.6394
O ×2 at 0.2384 0.8078 0.1377
O ×2 at 0.4466 0.2393 0.5030
Volume 485.6 Å³ per formula unit, formation energy -1755 kcal/mol

---

MgCu2P2O9
Space group Pnma (No. 62), 56 atoms in the conventional cell
Cell: a = 13.927 Å, b = 6.147 Å, c = 6.882 Å
Mg ×4 at 0.7782 0.7500 0.3869
Cu ×4 at 0.8751 0.7500 0.8618
Cu ×4 at 0.0000 0.5000 0.5000
P ×4 at 0.9270 0.2500 0.8735
P ×4 at 0.6915 0.7500 0.8916
O ×8 at 0.3677 0.0381 0.1125
O ×4 at 0.4768 0.2500 0.8290
O ×4 at 0.9427 0.7500 0.6242
O ×4 at 0.7562 0.7500 0.7082
O ×8 at 0.3562 0.4403 0.6196
O ×4 at 0.9995 0.7500 0.9707
O ×4 at 0.7381 0.2500 0.5648
Volume 147.3 Å³ per formula unit, formation energy -591 kcal/mol

---

MgCuPO4
Space group I-4 (No. 82), 14 atoms in the conventional cell
Cell: a = 5.691 Å, c = 5.213 Å
Mg ×2 at 0.0000 0.5000 0.7500
Cu ×2 at 0.5000 0.5000 0.0000
P ×2 at 0.5000 0.0000 0.7500
O ×8 at 0.3638 0.8377 0.9349
Volume 84.4 Å³ per formula unit, formation energy -355 kcal/mol

## Crystal structure

### MgCuPO4
Space group I-4 (No. 82), 14 atoms in the conventional cell
Cell: a = 4.845 Å, c = 7.548 Å
Mg ×2 at 0.0000 0.0000 0.5000; neighbours 4 O at 1.95 Å
Cu ×2 at 0.5000 0.5000 0.5000; neighbours 4 O at 2.13 Å
P ×2 at 0.5000 0.0000 0.2500; neighbours 4 O at 1.54 Å
O ×8 at 0.3329 0.8006 0.1337; neighbours 1 P at 1.54 Å, 1 Mg at 1.95 Å, 1 Cu at 2.13 Å
Volume 88.6 Å³ per formula unit, formation energy -380 kcal/mol
Same arrangement of atoms: LiVBO4, LiCoPO4, MgVBO4